## Relaxed crystal structure (computed, from a machine-learned potential, ±3 kJ/mol per atom)

K2VOF4
Space group P2_12_12_1 (No. 19), 32 atoms in the conventional cell
Cell: a = 5.586 Å, b = 7.305 Å, c = 11.434 Å
K ×4 at 0.4941 0.7346 0.2227; neighbours 8 F at 2.60–3.00 Å, 2 O at 2.87–2.91 Å
K ×4 at 0.5003 0.4200 0.9093; neighbours 8 F at 2.65–3.14 Å, 2 O at 2.78–2.93 Å
V ×4 at 0.5126 0.9328 0.9345; neighbours 1 O at 1.61 Å, 5 F at 1.90–2.21 Å
O ×4 at 0.7274 0.0600 0.8876; neighbours 1 V at 1.61 Å, 4 K at 2.78–2.93 Å
F ×4 at 0.4863 0.0285 0.0919; neighbours 1 V at 1.94 Å, 4 K at 2.60–2.90 Å
F ×4 at 0.7141 0.7378 0.0008; neighbours 2 V at 1.97–2.21 Å, 4 K at 2.81–3.14 Å
F ×4 at 0.4725 0.7766 0.8028; neighbours 1 V at 1.90 Å, 4 K at 2.65–2.93 Å
F ×4 at 0.7486 0.4204 0.1127; neighbours 1 V at 1.90 Å, 4 K at 2.69–2.98 Å
Volume 116.6 Å³ per formula unit, formation energy -2353 kJ/mol